Crystal structures of Nb3Os (computed, ±7 meV/atom)

a) Pm-3n, 67.4 Å³ per formula unit, relative energy 0 meV/atom; a = 5.128 Å
   Nb (0.250, 0.000, 0.500): 10 Nb at 2.56–3.14 Å, 4 Os at 2.87 Å
   Os (0.000, 0.000, 0.000): 12 Nb at 2.87 Å
b) Fm-3m, 66.2 Å³ per formula unit, relative energy 4 meV/atom; a = 6.420 Å
   Nb (0.750, 0.250, 0.750): 4 Os at 2.78 Å, 10 Nb at 2.78–3.21 Å
   Nb (0.500, 0.000, 0.000): 8 Nb at 2.78 Å, 6 Os at 3.21 Å
   Os (0.000, 0.000, 0.000): 14 Nb at 2.78–3.21 Å